## Crystal structures of Li8V3P8O29 (computed, ±7 kcal/mol)

A) Cc, 553.8 Å³ per formula unit, relative energy 0.2 kcal/mol; a = 16.794 Å, b = 9.700 Å, c = 13.599 Å, β = 90.1 °
   Li: 4 O at 1.82–2.23 Å
   V: 6 O at 1.85–2.02 Å
   P: 4 O at 1.49–1.60 Å
   O: 1 to 2 P at 1.49–1.60 Å, 0 to 2 Li at 1.82–2.23 Å, 0 to 1 V at 1.85–2.02 Å
B) P1, 547.4 Å³ per formula unit, relative energy 17.9 kcal/mol; a = 9.602 Å, b = 9.624 Å, c = 13.624 Å, α = 89.4 °, β = 89.8 °, γ = 60.4 °
   Li: 4 to 6 O at 1.83–2.37 Å
   V: 6 O at 1.79–2.05 Å
   P: 4 O at 1.48–1.60 Å
   O: 1 to 2 P at 1.48–1.60 Å, 0 to 3 Li at 1.83–2.37 Å, 0 to 1 V at 1.79–2.05 Å
C) P1, 550.3 Å³ per formula unit, relative energy 10.2 kcal/mol; a = 9.661 Å, b = 9.671 Å, c = 13.595 Å, α = 89.9 °, β = 89.5 °, γ = 60.1 °
   Li: 4 to 5 O at 1.82–2.41 Å
   V: 6 O at 1.78–2.05 Å
   P: 4 O at 1.48–1.61 Å
   O: 1 to 2 P at 1.48–1.61 Å, 0 to 3 Li at 1.82–2.41 Å, 0 to 1 V at 1.78–2.05 Å
D) C2/c, 553.7 Å³ per formula unit, relative energy 0.0 kcal/mol; a = 16.801 Å, b = 9.697 Å, c = 13.596 Å, β = 90.2 °
   Li: 4 O at 1.82–2.22 Å
   V: 6 O at 1.85–2.02 Å
   P: 4 O at 1.49–1.60 Å
   O: 1 to 2 P at 1.49–1.60 Å, 0 to 2 Li at 1.82–2.22 Å, 0 to 1 V at 1.85–2.02 Å
E) Cc, 548.0 Å³ per formula unit, relative energy 15.6 kcal/mol; a = 16.699 Å, b = 9.635 Å, c = 13.627 Å, β = 91.2 °
   Li: 4 O at 1.82–2.27 Å
   V: 6 O at 1.75–2.05 Å
   P: 4 O at 1.48–1.61 Å
   O: 1 to 2 P at 1.48–1.61 Å, 0 to 3 Li at 1.82–2.27 Å, 0 to 1 V at 1.75–2.05 Å

---

## Average Ca voltages between lowest structures, 0 K (±0.13 V)

- VP2O7: step VP2O7 to CaVP2O7, Ca per unit of it 0 to 1, voltage against Ca metal 3.07 V
- VP4O12: step VP4O12 to CaVP4O12, Ca per unit of it 0 to 1, voltage against Ca metal 3.89 V

---

## Crystal structures of MgVP2O7 (±1.7 kcal/mol)

1) P-1, 118.9 Å³ per formula unit, relative energy 9.5 kcal/mol; a = 6.358 Å, b = 6.445 Å, c = 6.541 Å, α = 82.5 °, β = 64.3 °, γ = 80.8 °
   Mg: 5 O at 2.06–2.21 Å
   V: 6 O at 2.04–2.35 Å
   P: 4 O at 1.49–1.61 Å
   O: 1 to 2 P at 1.49–1.61 Å, 0 to 2 V at 2.04–2.35 Å, 0 to 2 Mg at 2.06–2.21 Å

2) P-1, 118.4 Å³ per formula unit, relative energy 2.2 kcal/mol; a = 5.288 Å, b = 6.476 Å, c = 7.354 Å, α = 80.4 °, β = 84.1 °, γ = 72.8 °
   Mg: 6 O at 2.05–2.20 Å
   V: 6 O at 2.09–2.24 Å
   P: 4 O at 1.52–1.57 Å
   O: 1 to 2 P at 1.52–1.57 Å, 0 to 2 V at 2.09–2.24 Å, 0 to 2 Mg at 2.05–2.20 Å

3) P2_1/c, 121.6 Å³ per formula unit, relative energy 0.0 kcal/mol; a = 6.993 Å, b = 8.389 Å, c = 9.028 Å, β = 113.3 °
   Mg: 5 O at 1.95–2.07 Å
   V: 6 O at 2.10–2.22 Å
   P: 4 O at 1.49–1.60 Å
   O: 1 to 2 P at 1.49–1.60 Å, 0 to 1 Mg at 1.95–2.07 Å, 0 to 2 V at 2.10–2.22 Å